## Relaxed crystal structure (calculated, machine-learned potential, ±0.05 eV per atom)

Ca3Al2Si2
Space group Immm (No. 71), 14 atoms in the conventional cell
Cell: a = 4.067 Å, b = 4.536 Å, c = 18.377 Å
Ca ×2 at 0.0000 0.0000 0.0000; neighbours 8 Al at 3.30 Å, 4 Si at 3.49 Å, 6 Ca at 3.99–4.07 Å
Ca ×4 at 0.0000 0.5000 0.3135; neighbours 5 Si at 3.10–3.14 Å, 2 Al at 3.14 Å, 8 Ca at 3.84–4.07 Å
Al ×4 at 0.5000 0.5000 0.0685; neighbours 2 Si at 2.47 Å, 1 Al at 2.52 Å, 6 Ca at 3.14–3.30 Å
Si ×4 at 0.0000 0.5000 0.1446; neighbours 2 Al at 2.47 Å, 7 Ca at 3.10–3.49 Å
Volume 169.5 Å³ per formula unit, formation energy -3.09 eV per formula unit